Crystal structures (computed, ±0.05 eV per atom)

Cr2Pt2C
Space group P2/m (No. 10), 5 atoms in the conventional cell
Cell: a = 4.599 Å, b = 2.783 Å, c = 4.761 Å, β = 93.10 °
Cr ×2; neighbours 2 C at 1.97 Å, 8 Pt at 2.69–2.97 Å, 4 Cr at 2.77–2.78 Å
Pt ×2; neighbours 1 C at 2.11 Å, 4 Pt at 2.65–2.80 Å, 8 Cr at 2.69–2.97 Å
C ×1; neighbours 4 Cr at 1.97 Å, 2 Pt at 2.11 Å
Volume 60.9 Å³ per formula unit, formation energy -0.19 eV per formula unit

CrTa6C3S6
Space group C2/m (No. 12), 32 atoms in the conventional cell
Cell: a = 5.700 Å, b = 9.874 Å, c = 8.722 Å, β = 102.57 °
Ta ×8; neighbours 3 C at 2.21 Å, 3 S at 2.50 Å
Ta ×4; neighbours 3 C at 2.20 Å, 3 S at 2.54 Å
Cr ×2; neighbours 6 S at 2.41 Å
C ×2; neighbours 6 Ta at 2.20–2.22 Å
C ×4; neighbours 6 Ta at 2.21 Å
S ×8; neighbours 1 Cr at 2.42 Å, 3 Ta at 2.50–2.54 Å
S ×4; neighbours 1 Cr at 2.41 Å, 3 Ta at 2.51–2.55 Å
Volume 239.6 Å³ per formula unit, formation energy -16.66 eV per formula unit

SmCr2Si2C
Space group P4/mmm (No. 123), 6 atoms in the conventional cell
Cell: a = 3.973 Å, c = 5.277 Å
Sm ×1; neighbours 2 C at 2.64 Å, 8 Si at 3.06 Å, 8 Cr at 3.30 Å, 4 Sm at 3.97 Å
Cr ×2; neighbours 2 C at 1.99 Å, 4 Si at 2.45 Å, 4 Cr at 2.81 Å, 4 Sm at 3.30 Å
Si ×2; neighbours 1 Si at 2.40 Å, 4 Cr at 2.45 Å, 4 Sm at 3.06 Å
C ×1; neighbours 4 Cr at 1.99 Å, 2 Sm at 2.64 Å
Volume 83.3 Å³ per formula unit, formation energy -2.89 eV per formula unit
Same arrangement of atoms: ErCr2Si2C, HoCr2Si2C, DyCr2Si2C